Relaxed crystal structure (computed, ±1.2 kcal/mol per atom)

### MgAg2Ga
Space group Fm-3m (No. 225), 16 atoms in the conventional cell
Cell: a = 6.438 Å
Mg ×4; neighbours 8 Ag at 2.79 Å, 6 Ga at 3.22 Å
Ga ×4; neighbours 8 Ag at 2.79 Å, 6 Mg at 3.22 Å
Ag ×8; neighbours 4 Ga at 2.79 Å, 4 Mg at 2.79 Å, 6 Ag at 3.22 Å
Volume 66.7 Å³ per formula unit, formation energy −14 kcal/mol
Same arrangement of atoms: ScZrRu2, Rh2CuGa, Sc2IrGa, Zr2RuCu